Crystal structures of BaSrNdSbO6 (calculated, from a machine-learned potential, ±1.5 kcal/mol)

1) P222, 150.2 Å³ per formula unit, energy above the lowest 0.8 kcal/mol; a = 8.413 Å, b = 8.449 Å, c = 8.455 Å
   Ba: 12 O at 2.72–3.41 Å
   Sr: 8 to 12 O at 2.56–3.36 Å
   Nd: 6 O at 2.27–2.31 Å
   Sb: 6 O at 1.98 Å
   O: 1 Sb at 1.98 Å, 1 Nd at 2.27–2.31 Å, 1 to 3 Sr at 2.56–3.36 Å, 1 to 3 Ba at 2.72–3.41 Å

2) F-43m, 152.2 Å³ per formula unit, energy above the lowest 7.2 kcal/mol; a = 8.476 Å
   Ba: 12 O at 3.00 Å
   Sr: 12 O at 3.00 Å
   Nd: 6 O at 2.27 Å
   Sb: 6 O at 1.97 Å
   O: 1 Sb at 1.97 Å, 1 Nd at 2.27 Å, 2 Sr at 3.00 Å, 2 Ba at 3.00 Å

3) P-1, 149.9 Å³ per formula unit, energy above the lowest 0.0 kcal/mol; a = 5.963 Å, b = 5.968 Å, c = 8.424 Å, α = 89.6 °, β = 89.6 °, γ = 89.8 °
   Ba: 12 O at 2.71–3.54 Å
   Sr: 10 O at 2.58–3.37 Å
   Nd: 6 O at 2.29–2.32 Å
   Sb: 6 O at 1.98–2.00 Å
   O: 1 Sb at 1.98–2.00 Å, 1 Nd at 2.29–2.32 Å, 1 to 2 Sr at 2.58–3.37 Å, 2 Ba at 2.71–3.54 Å


Crystal structures of BaSrO2 (±7 meV/atom)

1) P4/mmm, 76.4 Å³ per formula unit, relative energy 29 meV/atom
   Ba: 6 O at 2.67 Å
   Sr: 6 O at 2.67 Å
   O: 2 Ba at 2.67 Å, 4 Sr at 2.67 Å
   O: 2 Sr at 2.67 Å, 4 Ba at 2.67 Å

2) R-3m, 75.6 Å³ per formula unit, relative energy 0 meV/atom
   Ba: 6 O at 2.72 Å
   Sr: 6 O at 2.61 Å
   O: 3 Sr at 2.61 Å, 3 Ba at 2.72 Å